Relaxed crystal structures (calculated, from a machine-learned potential, ±1.2 kcal/mol per atom)

TcPt
Space group R-3m (No. 166), 6 atoms in the conventional cell
Cell: a = 2.726 Å, c = 13.496 Å
Tc ×3 at 0.0000 0.0000 0.5000
Pt ×3 at 0.3333 0.6667 0.6667
Volume 28.9 Å³ per formula unit, formation energy -3 kcal/mol
Same arrangement of atoms: TlPb, ErTh, FeIr, CoPd

LiAuAl
Space group P6_3/mmc (No. 194), 6 atoms in the conventional cell
Cell: a = 4.298 Å, c = 5.405 Å
Li ×2 at 0.3333 0.6667 0.7500
Al ×2 at 0.3333 0.6667 0.2500
Au ×2 at 0.0000 0.0000 0.0000
Volume 43.2 Å³ per formula unit, formation energy -21 kcal/mol
Same arrangement of atoms: VMnSb, MnCoSn, FeNiSn, FeNiGe

Mg4H6Si6O17
Space group P1 (No. 1), 132 atoms in the conventional cell
Cell: a = 5.191 Å, b = 13.663 Å, c = 27.328 Å, α = 90.03 °, β = 90.02 °, γ = 90.01 °
Mg: neighbours 4 to 6 O at 1.95–2.21 Å
Si: neighbours 4 O at 1.60–1.63 Å
H: neighbours 0 to 1 H at 0.74 Å
O: neighbours 0 to 1 O at 1.58 Å, 0 to 3 Mg at 1.95–2.21 Å, 0 to 2 Si at 1.60–1.63 Å
Volume 484.6 Å³ per formula unit, formation energy -1763 kcal/mol

Ti5NbO12
Space group C2/m (No. 12), 36 atoms in the conventional cell
Cell: a = 8.810 Å, b = 6.558 Å, c = 7.166 Å, β = 113.33 °
Ti ×4 at 0.6586 0.0000 0.6607
Ti ×4 at 0.3377 0.0000 0.8262
Ti ×2 at 0.0000 0.0000 0.5000
Nb ×2 at 0.0000 0.0000 0.0000
O ×8 at 0.3341 0.3015 0.8340
O ×4 at 0.2318 0.0000 0.5366
O ×4 at 0.8972 0.0000 0.2042
O ×4 at 0.5652 0.0000 0.8710
O ×4 at 0.5000 0.2007 0.5000
Volume 190.1 Å³ per formula unit, formation energy -1320 kcal/mol

SnO2
Space group P1 (No. 1), 90 atoms in the conventional cell
Cell: a = 9.661 Å, b = 10.649 Å, c = 11.084 Å, α = 91.39 °, β = 98.00 °, γ = 90.47 °
Sn: neighbours 5 to 7 O at 1.90–2.92 Å
O: neighbours 2 to 4 Sn at 1.90–2.92 Å, 0 to 1 O at 1.46 Å
Volume 37.6 Å³ per formula unit, formation energy -115 kcal/mol

Al2W3O12
Space group Pbcn (No. 60), 68 atoms in the conventional cell
Cell: a = 12.587 Å, b = 9.061 Å, c = 9.136 Å
Al ×8 at 0.3801 0.7495 0.9656
W ×8 at 0.6444 0.8965 0.8813
W ×4 at 0.0000 0.9757 0.7500
O ×8 at 0.0955 0.0897 0.8366
O ×8 at 0.7561 0.3174 0.9931
O ×8 at 0.5206 0.1819 0.4276
O ×8 at 0.9342 0.8648 0.8804
O ×8 at 0.3301 0.1375 0.3065
O ×8 at 0.6398 0.9100 0.4081
Volume 260.5 Å³ per formula unit, formation energy -997 kcal/mol